Relaxed crystal structure (calculated, machine-learned potential, ±0.7 kcal/mol per atom)

Pb7NdF17
Space group Cm (No. 8), 50 atoms in the conventional cell
Cell: a = 7.129 Å, b = 4.114 Å, c = 27.451 Å, β = 94.98 °
Nd ×2 at 0.1043 0.5000 0.8837; neighbours 11 F at 2.37–2.68 Å
Pb ×2 at 0.9765 0.0000 0.0015; neighbours 7 F at 2.48–2.56 Å
Pb ×2 at 0.8517 0.5000 0.1263; neighbours 8 F at 2.47–2.59 Å
Pb ×2 at 0.7287 0.0000 0.2524; neighbours 8 F at 2.53–2.60 Å
Pb ×2 at 0.9802 0.5000 0.5035; neighbours 8 F at 2.53–2.57 Å
Pb ×2 at 0.1048 0.0000 0.3777; neighbours 8 F at 2.53–2.57 Å
Pb ×2 at 0.8547 0.0000 0.6285; neighbours 8 F at 2.52–2.66 Å
Pb ×2 at 0.2296 0.0000 0.7558; neighbours 8 F at 2.34–2.65 Å
F ×2 at 0.8206 0.5000 0.0358; neighbours 4 Pb at 2.47–2.56 Å
F ×2 at 0.0729 0.0000 0.2846; neighbours 4 Pb at 2.53–2.55 Å
F ×2 at 0.0067 0.0000 0.0921; neighbours 4 Pb at 2.48–2.56 Å
F ×2 at 0.6955 0.0000 0.1575; neighbours 4 Pb at 2.52–2.60 Å
F ×2 at 0.9488 0.5000 0.4095; neighbours 4 Pb at 2.53–2.57 Å
F ×2 at 0.8847 0.5000 0.2210; neighbours 4 Pb at 2.53–2.59 Å
F ×2 at 0.8242 0.0000 0.5360; neighbours 4 Pb at 2.53 Å
F ×2 at 0.7608 0.0000 0.3456; neighbours 4 Pb at 2.53 Å
F ×2 at 0.1981 0.0000 0.6590; neighbours 4 Pb at 2.52–2.65 Å
F ×2 at 0.1363 0.0000 0.4718; neighbours 4 Pb at 2.53–2.57 Å
F ×2 at 0.0753 0.5000 0.7951; neighbours 1 Nd at 2.42 Å, 3 Pb at 2.60 Å
F ×2 at 0.0107 0.5000 0.5961; neighbours 4 Pb at 2.53 Å
F ×2 at 0.8862 0.0000 0.7260; neighbours 4 Pb at 2.51–2.66 Å
F ×2 at 0.9379 0.0000 0.8856; neighbours 3 Nd at 2.37 Å
F ×2 at 0.2572 0.0000 0.8414; neighbours 1 Pb at 2.34 Å, 3 Nd at 2.64 Å
F ×2 at 0.2844 0.0000 0.9284; neighbours 3 Nd at 2.67–2.68 Å
F ×2 at 0.1322 0.5000 0.9708; neighbours 1 Nd at 2.38 Å, 3 Pb at 2.52 Å
Volume 401.0 Å³ per formula unit, formation energy −1517 kcal/mol